Relaxed crystal structure (calculated, from a machine-learned potential, ±0.05 eV per atom)

### NaGdH2CP2O7
Space group P2_1/c (No. 14), 56 atoms in the conventional cell
Cell: a = 6.694 Å, b = 15.046 Å, c = 6.569 Å, β = 91.91 °
Na ×4 at 0.2987 0.4767 0.8572
Gd ×4 at 0.1624 0.6020 0.4102
P ×4 at 0.3286 0.4113 0.3617
P ×4 at 0.0156 0.6611 0.9057
H ×4 at 0.7943 0.7360 0.6734
H ×4 at 0.6653 0.7021 0.8884
C ×4 at 0.7754 0.6810 0.7790
O ×4 at 0.1388 0.6049 0.7649
O ×4 at 0.3604 0.4886 0.2140
O ×4 at 0.5149 0.3793 0.4740
O ×4 at 0.9781 0.6122 0.1046
O ×4 at 0.1080 0.7519 0.9485
O ×4 at 0.1737 0.4448 0.5143
O ×4 at 0.3935 0.6771 0.1474
Volume 165.3 Å³ per formula unit, formation energy -27.34 eV per formula unit